Relaxed crystal structures (calculated, machine-learned potential, ±5 kJ/mol per atom)

### Li2NiFeP2O8
Space group P2_1/m (No. 11), 28 atoms in the conventional cell
Cell: a = 4.656 Å, b = 5.897 Å, c = 10.113 Å, β = 90.18 °
Li ×2 at 0.5000 0.0000 0.0000
Li ×2 at 0.0000 0.0000 0.5000
Fe ×2 at 0.5252 0.7500 0.2766
Ni ×2 at 0.9828 0.7500 0.7790
P ×2 at 0.9172 0.2500 0.9094
P ×2 at 0.4173 0.7500 0.5970
O ×2 at 0.2076 0.7500 0.9498
O ×2 at 0.2428 0.2500 0.9072
O ×2 at 0.7435 0.7500 0.6018
O ×2 at 0.7037 0.2500 0.5442
O ×4 at 0.7809 0.0426 0.8379
O ×4 at 0.2776 0.5446 0.6683
Volume 138.8 Å³ per formula unit, formation energy -3163 kJ/mol

### MgNiP2O7
Space group C2 (No. 5), 22 atoms in the conventional cell
Cell: a = 6.415 Å, b = 8.228 Å, c = 4.469 Å, β = 103.23 °
Mg ×2 at 0.5000 0.2612 0.0000
Ni ×2 at 0.5000 0.6354 0.0000
P ×4 at 0.2804 0.9542 0.5927
O ×4 at 0.8802 0.9483 0.7149
O ×4 at 0.2801 0.7988 0.7738
O ×4 at 0.7348 0.1052 0.2168
O ×2 at 0.5000 0.9748 0.5000
Volume 114.8 Å³ per formula unit, formation energy -2677 kJ/mol

### Zr3Bi5
Space group P-4n2 (No. 118), 32 atoms in the conventional cell
Cell: a = 6.920 Å, c = 17.083 Å
Zr ×4 at 0.5000 0.0000 0.0878
Zr ×2 at 0.5000 0.5000 0.5000
Zr ×4 at 0.5000 0.5000 0.8255
Zr ×2 at 0.5000 0.0000 0.7500
Bi ×8 at 0.8425 0.8038 0.1511
Bi ×4 at 0.8303 0.6697 0.7500
Bi ×8 at 0.7327 0.8445 0.5515
Volume 204.5 Å³ per formula unit, formation energy -323 kJ/mol

### Ba2LaTaO6
Space group P2_1/c (No. 14), 20 atoms in the conventional cell
Cell: a = 6.133 Å, b = 6.070 Å, c = 10.494 Å, β = 125.19 °
Ba ×4 at 0.7579 0.5104 0.7516
La ×2 at 0.5000 0.0000 0.5000
Ta ×2 at 0.0000 0.5000 0.5000
O ×4 at 0.7015 0.9933 0.7734
O ×4 at 0.8272 0.7442 0.5395
O ×4 at 0.8007 0.2823 0.5391
Volume 159.7 Å³ per formula unit, formation energy -3299 kJ/mol

### In3NO3
Space group Ima2 (No. 46), 28 atoms in the conventional cell
Cell: a = 6.434 Å, b = 9.063 Å, c = 6.458 Å
In ×4 at 0.5000 0.0000 0.5101
In ×4 at 0.2500 0.8838 0.9883
In ×4 at 0.2500 0.2534 0.2522
N ×4 at 0.7500 0.5133 0.2258
O ×4 at 0.2500 0.0124 0.2646
O ×8 at 0.5138 0.7458 0.9987
Volume 94.1 Å³ per formula unit, formation energy -891 kJ/mol

### Tb5Pd2Sb
Space group I4/mcm (No. 140), 32 atoms in the conventional cell
Cell: a = 7.762 Å, c = 13.320 Å
Tb ×4 at 0.5000 0.5000 0.5000
Tb ×16 at 0.1573 0.6573 0.1430
Sb ×4 at 0.0000 0.0000 0.2500
Pd ×8 at 0.6343 0.1343 0.0000
Volume 200.6 Å³ per formula unit, formation energy -642 kJ/mol
Same arrangement of atoms: Lu5Pd2Bi, Nb5BGe2, V5BSi2, Ho5Co2Bi